Polymorphs of AgEuO2 (computed, ±0.6 kcal/mol)

A) P6_3/mmc, 68.9 Å³ per formula unit, relative energy 0.0 kcal/mol; a = 3.595 Å, c = 12.311 Å
   Eu (0.000, 0.000, 0.500): 6 O at 2.32 Å
   Ag (0.667, 0.333, 0.750): 2 O at 2.04 Å
   O (0.667, 0.333, 0.584): 1 Ag at 2.04 Å, 3 Eu at 2.32 Å

B) R-3m, 68.9 Å³ per formula unit, relative energy 0.0 kcal/mol; a = 3.596 Å, c = 18.464 Å
   Eu (0.333, 0.667, 0.167): 6 O at 2.32 Å
   Ag (0.667, 0.333, 0.333): 2 O at 2.05 Å
   O (0.667, 0.333, 0.223): 1 Ag at 2.05 Å, 3 Eu at 2.32 Å

---

Polymorphs of EuAg3 (±7 meV/atom)

A) I4/mmm, 87.8 Å³ per formula unit, energy above the lowest 35 meV/atom
   Eu: 14 Ag at 3.06–3.64 Å, 4 Eu at 4.91 Å
   Ag: 8 Ag at 3.06–3.47 Å, 4 Eu at 3.06 Å
   Ag: 8 Ag at 3.06 Å, 6 Eu at 3.47–3.64 Å

B) P6_3/mmc, 91.2 Å³ per formula unit, energy above the lowest 0 meV/atom
   Eu: 12 Ag at 3.24–3.33 Å, 8 Eu at 4.52–4.77 Å
   Ag: 6 Ag at 2.85–2.90 Å, 4 Eu at 3.24–3.33 Å

---

Polymorphs of EuAl (±1.3 kJ/mol)

a) Cmcm, 58.2 Å³ per formula unit, relative energy 11.4 kJ/mol
   Eu: 7 Al at 3.28–3.61 Å, 10 Eu at 3.89–4.62 Å
   Al: 2 Al at 2.75 Å, 7 Eu at 3.28–3.61 Å

b) Pmmn, 55.5 Å³ per formula unit, relative energy 0.0 kJ/mol
   Eu: 8 Al at 3.30–3.54 Å, 7 Eu at 3.49–4.45 Å
   Eu: 6 Al at 3.25–3.45 Å, 9 Eu at 3.50–4.87 Å
   Eu: 8 Al at 3.47–3.65 Å, 8 Eu at 3.50–4.45 Å
   Al: 5 Al at 2.73–3.00 Å, 7 Eu at 3.45–3.54 Å
   Al: 3 Al at 2.72–2.75 Å, 7 Eu at 3.25–3.65 Å
   Al: 2 Al at 2.73 Å, 8 Eu at 3.29–3.40 Å

---

Polymorphs of EuAlO3 (±0.8 kcal/mol)

a) Pm-3m, 50.4 Å³ per formula unit, energy above the lowest 6.6 kcal/mol; a = 3.694 Å
   Eu (0.500, 0.500, 0.500): 12 O at 2.61 Å
   Al (0.000, 0.000, 0.000): 6 O at 1.85 Å
   O (0.000, 0.000, 0.500): 2 Al at 1.85 Å, 4 Eu at 2.61 Å
b) Pnma, 51.4 Å³ per formula unit, energy above the lowest 0.0 kcal/mol; a = 5.283 Å, b = 7.422 Å, c = 5.244 Å
   Eu (0.464, 0.750, 0.993): 12 O at 2.31–3.12 Å
   Al (0.500, 0.500, 0.500): 6 O at 1.89 Å
   O (0.013, 0.750, 0.069): 2 Al at 1.89 Å, 4 Eu at 2.31–2.96 Å
   O (0.215, 0.537, 0.715): 2 Al at 1.90 Å, 4 Eu at 2.33–3.12 Å

---

Crystal structures (±5 kJ/mol per atom)

### EuCo2Al9
Space group P6/mmm (No. 191), 12 atoms in the conventional cell
Cell: a = 7.850 Å, c = 3.881 Å
Eu ×1 at 0.0000 0.0000 0.0000; neighbours 18 Al at 3.48–3.93 Å, 2 Eu at 3.88 Å
Al ×6 at 0.7871 0.5743 0.5000; neighbours 2 Co at 2.54 Å, 8 Al at 2.81–2.89 Å, 2 Eu at 3.48 Å
Al ×3 at 0.5000 0.0000 0.0000; neighbours 2 Co at 2.27 Å, 8 Al at 2.81 Å, 2 Eu at 3.93 Å
Co ×2 at 0.6667 0.3333 0.0000; neighbours 9 Al at 2.27–2.54 Å
Volume 207.1 Å³ per formula unit, formation energy −480 kJ/mol

### Ba2InS4
Space group P-1 (No. 2), 28 atoms in the conventional cell
Cell: a = 6.213 Å, b = 9.965 Å, c = 12.957 Å, α = 104.38 °, β = 90.38 °, γ = 91.09 °
Ba ×2 at 0.7453 0.3789 0.5219; neighbours 9 S at 3.14–3.38 Å
Ba ×2 at 0.7627 0.9222 0.6187; neighbours 8 S at 3.09–3.41 Å
Ba ×2 at 0.2592 0.8918 0.8491; neighbours 8 S at 3.16–3.44 Å
Ba ×2 at 0.7439 0.5740 0.8915; neighbours 8 S at 3.12–3.85 Å
In ×2 at 0.6771 0.7920 0.3033; neighbours 4 S at 2.38–2.53 Å
In ×2 at 0.8336 0.1971 0.8896; neighbours 4 S at 2.41–2.49 Å
S ×2 at 0.5820 0.6535 0.6868; neighbours 1 S at 2.11 Å, 5 Ba at 3.12–3.44 Å
S ×2 at 0.9217 0.6525 0.6875; neighbours 1 S at 2.11 Å, 5 Ba at 3.14–3.43 Å
S ×2 at 0.7608 0.6621 0.4295; neighbours 1 In at 2.38 Å, 4 Ba at 3.09–3.33 Å
S ×2 at 0.2641 0.9582 0.6060; neighbours 1 In at 2.49 Å, 5 Ba at 3.13–3.41 Å
S ×2 at 0.7231 0.2567 0.7232; neighbours 2 In at 2.47–2.53 Å, 3 Ba at 3.14–3.36 Å
S ×2 at 0.2471 0.6292 0.9498; neighbours 1 In at 2.42 Å, 4 Ba at 3.20–3.23 Å
S ×2 at 0.7564 0.9588 0.8869; neighbours 1 In at 2.41 Å, 5 Ba at 3.16–3.85 Å
S ×2 at 0.7669 0.7806 0.1191; neighbours 2 In at 2.43–2.49 Å, 2 Ba at 3.15–3.19 Å
Volume 194.2 Å³ per formula unit, formation energy −1180 kJ/mol

---

Crystal structures (±0.05 eV per atom)

Eu5As3
Space group P6_3/mcm (No. 193), 16 atoms in the conventional cell
Cell: a = 8.875 Å, c = 6.914 Å
Eu ×4 at 0.6667 0.3333 0.0000; neighbours 6 As at 3.25 Å, 8 Eu at 3.46–3.76 Å
Eu ×6 at 0.7410 0.7410 0.7500; neighbours 5 As at 3.04–3.64 Å, 10 Eu at 3.76–4.15 Å
As ×6 at 0.3878 0.3878 0.7500; neighbours 9 Eu at 3.04–3.64 Å
Volume 235.8 Å³ per formula unit, formation energy -10.03 eV per formula unit
Same arrangement of atoms: Tm5Sn3, Tm5Pb3, Er5Pb3, Sm5Ge3

---

Sr3GeO
Space group Pnma (No. 62), 20 atoms in the conventional cell
Cell: a = 7.109 Å, b = 10.049 Å, c = 7.106 Å
Sr ×8 at 0.7769 0.4712 0.2227; neighbours 2 O at 2.54 Å, 3 Ge at 3.21–3.54 Å
Sr ×4 at 0.4932 0.2500 0.9440; neighbours 2 O at 2.54 Å, 4 Ge at 3.19–3.93 Å
Ge ×4 at 0.0193 0.2500 0.0040; neighbours 10 Sr at 3.19–3.93 Å
O ×4 at 0.0000 0.0000 0.5000; neighbours 6 Sr at 2.54 Å
Volume 126.9 Å³ per formula unit, formation energy -8.01 eV per formula unit

---

CeFeSi
Space group P4/nmm (No. 129), 6 atoms in the conventional cell, origin choice 2
Cell: a = 4.073 Å, c = 6.796 Å
Ce ×2 at 0.2500 0.2500 0.3143; neighbours 4 Fe at 2.95 Å, 6 Si at 3.04–3.48 Å, 8 Ce at 3.83–4.07 Å
Fe ×2 at 0.2500 0.7500 0.0000; neighbours 4 Si at 2.35 Å, 4 Fe at 2.88 Å, 4 Ce at 2.95 Å
Si ×2 at 0.2500 0.2500 0.8271; neighbours 4 Fe at 2.35 Å, 6 Ce at 3.04–3.48 Å
Volume 56.4 Å³ per formula unit, formation energy -1.80 eV per formula unit
Same arrangement of atoms: GdRuSi, NdFeSi, LaRuGe

---

MgCd2V2O7
Space group C2 (No. 5), 24 atoms in the conventional cell
Cell: a = 6.273 Å, b = 9.614 Å, c = 5.361 Å, β = 104.99 °
Mg ×2 at 0.5000 0.7090 0.0000; neighbours 5 O at 2.03–2.09 Å
V ×4 at 0.2579 0.0025 0.8838; neighbours 5 O at 1.74–2.07 Å
Cd ×2 at 0.5000 0.1952 0.5000; neighbours 6 O at 2.20–2.61 Å
Cd ×2 at 0.5000 0.8421 0.5000; neighbours 6 O at 2.24–2.29 Å
O ×4 at 0.7385 0.8210 0.2452; neighbours 1 V at 1.88 Å, 1 Mg at 2.03 Å, 2 Cd at 2.20–2.28 Å
O ×4 at 0.1922 0.1653 0.7430; neighbours 1 V at 1.74 Å, 1 Mg at 2.09 Å, 2 Cd at 2.29–2.61 Å
O ×2 at 0.5000 0.4961 0.0000; neighbours 2 V at 1.88 Å, 1 Mg at 2.05 Å
O ×4 at 0.5577 0.0150 0.7888; neighbours 2 V at 1.84–2.07 Å, 2 Cd at 2.24–2.29 Å
Volume 156.2 Å³ per formula unit, formation energy -25.25 eV per formula unit

---

SrGeO4
Space group I-42d (No. 122), 24 atoms in the conventional cell
Cell: a = 6.992 Å, c = 6.827 Å
Sr ×4 at 0.5000 0.0000 0.2500; neighbours 8 O at 2.51–2.66 Å
Ge ×4 at 0.0000 0.5000 0.2500; neighbours 4 O at 1.77 Å
O ×16 at 0.8335 0.3990 0.0854; neighbours 1 Ge at 1.77 Å, 2 Sr at 2.51–2.66 Å
Volume 83.5 Å³ per formula unit, formation energy -10.31 eV per formula unit

---

VRh2Cu
Space group Fm-3m (No. 225), 16 atoms in the conventional cell
Cell: a = 5.918 Å
V ×4 at 0.0000 0.0000 0.0000; neighbours 8 Rh at 2.56 Å, 6 Cu at 2.96 Å
Cu ×4 at 0.0000 0.0000 0.5000; neighbours 8 Rh at 2.56 Å, 6 V at 2.96 Å
Rh ×8 at 0.2500 0.7500 0.7500; neighbours 4 Cu at 2.56 Å, 4 V at 2.56 Å, 6 Rh at 2.96 Å
Volume 51.8 Å³ per formula unit, formation energy -1.21 eV per formula unit
Same arrangement of atoms: HfAu2Zn, TiNi2In, Ta2NbRu, LiLu2Ru

---

Cs2NpO3
Space group Cmc2_1 (No. 36), 24 atoms in the conventional cell
Cell: a = 11.518 Å, b = 7.593 Å, c = 6.430 Å
Cs ×8 at 0.6636 0.8609 0.7313; neighbours 6 O at 2.95–3.27 Å
Np ×4 at 0.5000 0.4129 0.7646; neighbours 5 O at 2.03–2.24 Å
O ×8 at 0.8798 0.0145 0.0054; neighbours 2 Np at 2.22–2.24 Å, 4 Cs at 3.03–3.27 Å
O ×4 at 0.5000 0.8504 0.3220; neighbours 1 Np at 2.03 Å, 4 Cs at 2.95–3.24 Å
Volume 140.6 Å³ per formula unit, formation energy -15.23 eV per formula unit

---

PrCoGa
Space group Pnma (No. 62), 12 atoms in the conventional cell
Cell: a = 8.044 Å, b = 4.223 Å, c = 7.680 Å
Pr ×4 at 0.7159 0.2500 0.9262; neighbours 4 Co at 2.63–3.10 Å, 6 Ga at 3.13–3.33 Å, 10 Pr at 4.22–4.85 Å
Ga ×4 at 0.0003 0.2500 0.2276; neighbours 3 Co at 2.39–2.42 Å, 6 Pr at 3.13–3.33 Å
Co ×4 at 0.0427 0.2500 0.9196; neighbours 3 Ga at 2.39–2.42 Å, 2 Co at 2.54 Å, 4 Pr at 2.63–3.10 Å
Volume 65.2 Å³ per formula unit, formation energy -0.93 eV per formula unit